Relaxed crystal structures (calculated, machine-learned potential, ±1.2 kcal/mol per atom)

### Be2OsAu
Space group Cm (No. 8), 8 atoms in the conventional cell
Cell: a = 8.553 Å, b = 2.845 Å, c = 4.765 Å, β = 123.71 °
Be ×2 at 0.9976 0.0000 0.1604; neighbours 3 Au at 2.39–2.41 Å, 3 Os at 2.39 Å
Be ×2 at 0.5027 0.0000 0.6769; neighbours 3 Au at 2.39–2.42 Å, 3 Os at 2.40 Å
Os ×2 at 0.2522 0.0000 0.0856; neighbours 6 Be at 2.39–2.41 Å, 4 Au at 2.76–2.79 Å, 2 Os at 2.84 Å
Au ×2 at 0.2476 0.5000 0.5771; neighbours 6 Be at 2.39–2.42 Å, 4 Os at 2.76–2.79 Å, 2 Au at 2.84 Å
Volume 48.2 Å³ per formula unit, formation energy 11 kcal/mol

---

### WReSi4
Space group P4/mmm (No. 123), 6 atoms in the conventional cell
Cell: a = 3.191 Å, c = 7.764 Å
Re ×1 at 0.0000 0.0000 0.0000; neighbours 10 Si at 2.59 Å, 4 Re at 3.19 Å
Si ×2 at 0.5000 0.5000 0.1671; neighbours 1 W at 2.58 Å, 5 Si at 2.60 Å, 4 Re at 2.60 Å
Si ×2 at 0.0000 0.0000 0.6666; neighbours 5 Si at 2.59 Å, 1 Re at 2.59 Å, 4 W at 2.60 Å
W ×1 at 0.5000 0.5000 0.5000; neighbours 10 Si at 2.58–2.60 Å, 4 W at 3.19 Å
Volume 79.1 Å³ per formula unit, formation energy -31 kcal/mol
Same arrangement of atoms: MoWSi4

---

### V3O5F
Space group P1 (No. 1), 18 atoms in the conventional cell
Cell: a = 4.534 Å, b = 5.419 Å, c = 7.465 Å, α = 85.67 °, β = 88.44 °, γ = 88.04 °
V ×1 at 0.5365 0.6914 0.3464; neighbours 5 O at 1.71–1.97 Å, 1 F at 2.19 Å
V ×1 at 0.4606 0.3124 0.6535; neighbours 5 O at 1.75–1.97 Å, 1 F at 2.18 Å
V ×1 at 0.5219 0.0124 0.0101; neighbours 6 O at 1.77–2.12 Å
V ×1 at 0.9904 0.1610 0.3304; neighbours 5 O at 1.92–2.01 Å, 1 F at 2.01 Å
V ×1 at 0.0057 0.5058 0.9987; neighbours 4 O at 1.93–2.03 Å, 2 F at 2.00 Å
V ×1 at 0.0153 0.8436 0.6819; neighbours 5 O at 1.82–2.10 Å, 1 F at 2.03 Å
O ×1 at 0.7967 0.1951 0.0936; neighbours 3 V at 1.77–2.03 Å
O ×1 at 0.7966 0.8647 0.4363; neighbours 3 V at 1.71–2.10 Å
O ×1 at 0.7013 0.0311 0.7589; neighbours 3 V at 1.83–2.02 Å
O ×1 at 0.6925 0.3715 0.4352; neighbours 3 V at 1.93 Å
O ×1 at 0.6881 0.6963 0.1037; neighbours 3 V at 1.92–1.94 Å
O ×1 at 0.3008 0.9612 0.2305; neighbours 3 V at 1.91–1.94 Å
O ×1 at 0.3078 0.2962 0.8941; neighbours 3 V at 1.90–1.95 Å
O ×1 at 0.2887 0.6283 0.5653; neighbours 3 V at 1.91–1.97 Å
O ×1 at 0.1996 0.8022 0.8962; neighbours 3 V at 1.82–2.12 Å
O ×1 at 0.1992 0.1269 0.5657; neighbours 3 V at 1.75–2.01 Å
F ×1 at 0.7959 0.5338 0.7637; neighbours 3 V at 2.01–2.18 Å
F ×1 at 0.2025 0.4662 0.2361; neighbours 3 V at 2.00–2.19 Å
Volume 91.4 Å³ per formula unit, formation energy -539 kcal/mol

---

### HgBr2O8
Space group P2_12_12_1 (No. 19), 44 atoms in the conventional cell
Cell: a = 5.921 Å, b = 9.879 Å, c = 11.944 Å
Hg ×4 at 0.0597 0.9920 0.7446; neighbours 6 O at 2.00–2.66 Å
Br ×4 at 0.7481 0.1857 0.3911; neighbours 3 O at 1.61–1.79 Å
Br ×4 at 0.5846 0.3468 0.9083; neighbours 3 O at 1.61–1.80 Å
O ×4 at 0.6396 0.1766 0.5144; neighbours 1 Br at 1.61 Å
O ×4 at 0.7230 0.0171 0.3384; neighbours 1 Br at 1.79 Å, 1 Hg at 2.02 Å
O ×4 at 0.5567 0.2561 0.3104; neighbours 1 Br at 1.64 Å, 2 Hg at 2.57–2.66 Å
O ×4 at 0.6558 0.5068 0.8455; neighbours 1 Br at 1.80 Å, 1 Hg at 2.00 Å
O ×4 at 0.4832 0.2592 0.8064; neighbours 1 Br at 1.61 Å
O ×4 at 0.8353 0.2856 0.9319; neighbours 1 Br at 1.63 Å
O ×4 at 0.7603 0.5001 0.6143; neighbours 1 Hg at 2.00 Å
O ×4 at 0.8837 0.9745 0.6026; neighbours 1 Hg at 2.00 Å
Volume 174.7 Å³ per formula unit, formation energy 141 kcal/mol

---

### NaMg14Ga
Space group P-6m2 (No. 187), 16 atoms in the conventional cell
Cell: a = 6.361 Å, c = 10.318 Å
Na ×1 at 0.0000 0.0000 0.0000; neighbours 12 Mg at 3.18–3.24 Å
Mg ×3 at 0.0044 0.5022 0.0000; neighbours 10 Mg at 3.14–3.24 Å, 2 Na at 3.18 Å
Mg ×3 at 0.9945 0.4972 0.5000; neighbours 10 Mg at 3.10–3.23 Å, 2 Ga at 3.18 Å
Mg ×6 at 0.1662 0.8338 0.2594; neighbours 1 Ga at 3.08 Å, 10 Mg at 3.10–3.24 Å, 1 Na at 3.24 Å
Mg ×2 at 0.6667 0.3333 0.2464; neighbours 12 Mg at 3.15–3.18 Å
Ga ×1 at 0.0000 0.0000 0.5000; neighbours 12 Mg at 3.08–3.18 Å
Volume 361.5 Å³ per formula unit, formation energy 5 kcal/mol
Same arrangement of atoms: BaMg14Cd, NaMg14Mo, CaMg14Sb, Mg14CdSi

---

### BaSr3
Space group P6_3/mmc (No. 194), 8 atoms in the conventional cell
Cell: a = 8.616 Å, c = 7.096 Å
Ba ×2 at 0.3333 0.6667 0.7500; neighbours 12 Sr at 4.31–4.34 Å
Sr ×6 at 0.1664 0.3327 0.2500; neighbours 8 Sr at 4.30–4.33 Å, 4 Ba at 4.31–4.34 Å
Volume 228.2 Å³ per formula unit, formation energy 1 kcal/mol
Same arrangement of atoms: MgOs3, Cu3Si, Y3Lu, Pm3Er

---

### Er2AlGe4
Space group Amm2 (No. 38), 14 atoms in the conventional cell
Cell: a = 4.016 Å, b = 4.162 Å, c = 16.645 Å
Er ×2 at 0.0000 0.5000 0.4011; neighbours 10 Ge at 2.96–3.06 Å, 1 Al at 3.69 Å, 6 Er at 3.96–4.16 Å
Er ×2 at 0.5000 0.0000 0.1064; neighbours 10 Ge at 3.12–3.46 Å, 4 Al at 3.14 Å, 6 Er at 3.96–4.16 Å
Al ×2 at 0.0000 0.5000 0.1796; neighbours 5 Ge at 2.39–2.53 Å, 5 Er at 3.14–3.69 Å
Ge ×2 at 0.0000 0.5000 0.0362; neighbours 1 Al at 2.39 Å, 2 Ge at 2.56 Å, 6 Er at 3.06–3.12 Å
Ge ×2 at 0.5000 0.0000 0.4403; neighbours 2 Ge at 2.56 Å, 6 Er at 2.96–3.46 Å
Ge ×2 at 0.0000 0.0000 0.2664; neighbours 2 Al at 2.53 Å, 4 Er at 3.06–3.34 Å
Ge ×2 at 0.5000 0.5000 0.2684; neighbours 2 Al at 2.49 Å, 4 Er at 2.99–3.41 Å
Volume 139.1 Å³ per formula unit, formation energy -81 kcal/mol

---

### FeTh2Se5
Space group C2/c (No. 15), 32 atoms in the conventional cell
Cell: a = 15.519 Å, b = 6.660 Å, c = 7.517 Å, β = 96.81 °
Th ×8 at 0.6056 0.7193 0.5795; neighbours 8 Se at 2.89–3.18 Å
Fe ×4 at 0.7500 0.7500 0.0000; neighbours 6 Se at 2.62–2.70 Å
Se ×4 at 0.0000 0.9196 0.7500; neighbours 4 Th at 2.95–2.97 Å
Se ×8 at 0.5889 0.8750 0.9322; neighbours 1 Fe at 2.63 Å, 3 Th at 2.89–3.18 Å
Se ×8 at 0.7797 0.9195 0.6874; neighbours 2 Fe at 2.62–2.70 Å, 3 Th at 2.98–3.08 Å
Volume 192.9 Å³ per formula unit, formation energy -294 kcal/mol